Isostructural Cs2RbYX6, X = F, Cl, Br and I, Fm-3m (No. 225) (calculated, ±3 kJ/mol per atom)

{"compound": "Cs2RbYF6", "a (Å)": "9.583", "volume per formula unit (Å³)": "220.0", "X–Y distance (Å)": "2.15", "formation energy (kJ/mol)": "−3454"}
{"compound": "Cs2RbYCl6", "a (Å)": "11.281", "volume per formula unit (Å³)": "358.9", "X–Y distance (Å)": "2.61", "formation energy (kJ/mol)": "−2396"}
{"compound": "Cs2RbYBr6", "a (Å)": "11.836", "volume per formula unit (Å³)": "414.5", "X–Y distance (Å)": "2.75", "formation energy (kJ/mol)": "−2041"}
{"compound": "Cs2RbYI6", "a (Å)": "12.679", "volume per formula unit (Å³)": "509.6", "X–Y distance (Å)": "2.98", "formation energy (kJ/mol)": "−1628"}

Cs2RbK polymorphs (±3 kJ/mol)

A) C2, 365.6 Å³ per formula unit, relative energy 0.0 kJ/mol
   Cs: 4 K at 4.90–4.93 Å, 4 Rb at 4.91 Å, 6 Cs at 5.60–5.80 Å
   Cs: 4 Rb at 4.90–4.93 Å, 4 K at 4.91 Å, 6 Cs at 5.60–5.80 Å
   K: 8 Cs at 4.90–4.93 Å
   Rb: 8 Cs at 4.90–4.93 Å
B) Fm-3m, 362.2 Å³ per formula unit, relative energy 0.0 kJ/mol
   Cs: 4 Rb at 4.90 Å, 4 K at 4.90 Å, 6 Cs at 5.66 Å
   K: 8 Cs at 4.90 Å
   Rb: 8 Cs at 4.90 Å

Isostructural Cs2RbGCl6, G = Al, Ga, In and Tl, Fm-3m (No. 225) (±0.03 eV per atom)

- Cs2RbAlCl6: a 10.693 Å, volume per formula unit 305.7 Å³, G–Cl distance 2.31 Å, formation energy -21.74 eV per formula unit
- Cs2RbGaCl6: a 10.754 Å, volume per formula unit 310.9 Å³, G–Cl distance 2.35 Å, formation energy -19.66 eV per formula unit
- Cs2RbInCl6: a 11.022 Å, volume per formula unit 334.8 Å³, G–Cl distance 2.49 Å, formation energy -19.80 eV per formula unit
- Cs2RbTlCl6: a 11.121 Å, volume per formula unit 343.9 Å³, G–Cl distance 2.55 Å, formation energy -17.45 eV per formula unit

CsRb2Bi polymorphs (±0.6 kcal/mol)

A) F222, 185.8 Å³ per formula unit, relative energy 4.2 kcal/mol; a = 8.921 Å, b = 8.965 Å, c = 9.294 Å
   Cs (0.750, 0.750, 0.250): 10 Rb at 3.92–4.65 Å, 4 Bi at 3.92 Å
   Rb (0.750, 0.250, 0.250): 4 Bi at 3.92 Å, 4 Rb at 3.92 Å, 6 Cs at 4.46–4.65 Å
   Rb (0.500, 0.500, 0.500): 4 Rb at 3.92 Å, 4 Cs at 3.92 Å, 4 Bi at 4.46–4.48 Å
   Bi (0.500, 0.000, 0.500): 4 Cs at 3.92 Å, 8 Rb at 3.92–4.48 Å

B) Fm-3m, 178.8 Å³ per formula unit, relative energy 0.0 kcal/mol; a = 8.943 Å
   Cs (0.500, 0.500, 0.000): 8 Rb at 3.87 Å, 6 Bi at 4.47 Å
   Rb (0.250, 0.750, 0.750): 4 Bi at 3.87 Å, 4 Cs at 3.87 Å, 6 Rb at 4.47 Å
   Bi (0.000, 0.500, 0.000): 8 Rb at 3.87 Å, 6 Cs at 4.47 Å

Isostructural Cs2RbTF6, T = As, Sb and Bi, Fm-3m (No. 225) (±0.7 kcal/mol per atom)

compound   a (Å)  volume per formula unit (Å³)  T–F distance (Å)  formation energy (kcal/mol)
Cs2RbAsF6  9.354  204.6                         2.04              -611
Cs2RbSbF6  9.621  222.6                         2.18              -630
Cs2RbBiF6  9.722  229.7                         2.24              -629

Solid-state reactions, energies at 0 K

3 Cs2S + 2 YI3 -> 6 CsI + Y2S3
Formation energies (kJ/mol): Cs2S -361; YI3 -631; CsI -348; Y2S3 -1175.
ΔE = 6×(-348) + 1×(-1175) − 3×(-361) − 2×(-631) = -918 ± 40 kJ/mol

BeBr2 + CaO -> BeO + CaBr2
Formation energies (kJ/mol): BeBr2 -354.3; CaO -635.3; BeO -610.8; CaBr2 -671.8.
ΔE = 1×(-610.8) + 1×(-671.8) − 1×(-354.3) − 1×(-635.3) ≈ -293 ± 8 kJ/mol

6 NaF + Y2Se3 -> 3 Na2Se + 2 YF3
Formation energies (kJ/mol): NaF -576.3; Y2Se3 -1059.7; Na2Se -367.1; YF3 -1734.3.
ΔE = 3×(-367.1) + 2×(-1734.3) − 6×(-576.3) − 1×(-1059.7) ≈ -52 ± 50 kJ/mol

2 CdCl2 + HfF4 -> 2 CdF2 + HfCl4
Formation energies (kJ/mol): CdCl2 -394; HfF4 -1941; CdF2 -705; HfCl4 -1003.
ΔE = 2×(-705) + 1×(-1003) − 2×(-394) − 1×(-1941) = 316 ± 8 kJ/mol

3 BeO + Sc2S3 -> 3 BeS + Sc2O3
Formation energies (kJ/mol): BeO -610.8; Sc2S3 -1068.4; BeS -257.7; Sc2O3 -1922.5.
ΔE = 3×(-257.7) + 1×(-1922.5) − 3×(-610.8) − 1×(-1068.4) ≈ 205 ± 20 kJ/mol

2 YCl3 + Gd2Te3 -> Y2Te3 + 2 GdCl3
Formation energies (kJ/mol): YCl3 -1018; Gd2Te3 -791; Y2Te3 -812; GdCl3 -1016.
ΔE = 1×(-812) + 2×(-1016) − 2×(-1018) − 1×(-791) = -17 ± 40 kJ/mol

2 Al2S3 + 3 ZrF4 -> 4 AlF3 + 3 ZrS2
Formation energies (kJ/mol): Al2S3 -638.2; ZrF4 -1918.8; AlF3 -1515.1; ZrS2 -504.4.
ΔE = 4×(-1515.1) + 3×(-504.4) − 2×(-638.2) − 3×(-1918.8) ≈ -541 ± 60 kJ/mol

3 CaCl2 + 2 AlBr3 -> 3 CaBr2 + 2 AlCl3
Formation energies (kJ/mol): CaCl2 -800.86; AlBr3 -497.32; CaBr2 -671.83; AlCl3 -710.69.
ΔE = 3×(-671.83) + 2×(-710.69) − 3×(-800.86) − 2×(-497.32) ≈ -40 ± 12 kJ/mol

2 Ag2S + ZrI4 -> 4 AgI + ZrS2
Formation energies (kJ/mol): Ag2S -29.8; ZrI4 -498.3; AgI -62.3; ZrS2 -504.4.
ΔE = 4×(-62.3) + 1×(-504.4) − 2×(-29.8) − 1×(-498.3) ≈ -196 ± 20 kJ/mol

6 LiF + Nd2S3 -> 3 Li2S + 2 NdF3
Formation energies (kJ/mol): LiF -619.85; Nd2S3 -1168.16; Li2S -447.10; NdF3 -1699.15.
ΔE = 3×(-447.10) + 2×(-1699.15) − 6×(-619.85) − 1×(-1168.16) ≈ 148 ± 40 kJ/mol

Cs–S compounds (±3 kJ/mol per atom of the compound)

- Cs2S: S per Cs 0.50, formation energy per Cs -181 kJ/mol, formation energy per S -361 kJ/mol
- CsS: S per Cs 1.00, formation energy per Cs -225 kJ/mol, formation energy per S -225 kJ/mol
- Cs2S3: S per Cs 1.50, formation energy per Cs -248 kJ/mol, formation energy per S -165 kJ/mol
- Cs2S5: S per Cs 2.50, formation energy per Cs -262 kJ/mol, formation energy per S -105 kJ/mol
- CsS3: S per Cs 3.00, formation energy per Cs -264 kJ/mol, formation energy per S -88 kJ/mol

Cs2S + S → 2 CsS: -88 ± 13 kJ/mol, or -88 per S
2 CsS + S -> Cs2S3: -46 ± 16 kJ/mol, or -46 per S
Cs2S5 + S → 2 CsS3: -3 ± 30 kJ/mol, or -3 per S

Solid-state reactions, energies at 0 K

3 Cs2S + Lu2Se3 ⟶ 3 Cs2Se + Lu2S3
Formation energies (kJ/mol): Cs2S -361; Lu2Se3 -1023; Cs2Se -374; Lu2S3 -1128.
ΔE = 3×(-374) + 1×(-1128) − 3×(-361) − 1×(-1023) = -144 ± 40 kJ/mol

2 CaS + ZrBr4 ⟶ 2 CaBr2 + ZrS2
Formation energies (kJ/mol): CaS -475; ZrBr4 -697; CaBr2 -672; ZrS2 -504.
ΔE = 2×(-672) + 1×(-504) − 2×(-475) − 1×(-697) = -201 ± 20 kJ/mol

2 RbI + ZnBr2 ⟶ 2 RbBr + ZnI2
Formation energies (kJ/mol): RbI -333.5; ZnBr2 -320.4; RbBr -388.6; ZnI2 -217.1.
ΔE = 2×(-388.6) + 1×(-217.1) − 2×(-333.5) − 1×(-320.4) ≈ -7 ± 5 kJ/mol

4 ScN + 3 ZrTe2 ⟶ 2 Sc2Te3 + Zr3N4
Formation energies (kJ/mol): ScN -412; ZrTe2 -297; Sc2Te3 -690; Zr3N4 -1137.
ΔE = 2×(-690) + 1×(-1137) − 4×(-412) − 3×(-297) = 22 ± 60 kJ/mol

3 MgTe + 2 NdCl3 ⟶ 3 MgCl2 + Nd2Te3
Formation energies (kJ/mol): MgTe -207.5; NdCl3 -1037.6; MgCl2 -643.6; Nd2Te3 -831.3.
ΔE = 3×(-643.6) + 1×(-831.3) − 3×(-207.5) − 2×(-1037.6) ≈ -64 ± 40 kJ/mol

2 LiF + Ag2S ⟶ Li2S + 2 AgF
Formation energies (kJ/mol): LiF -619.8; Ag2S -29.8; Li2S -447.1; AgF -204.1.
ΔE = 1×(-447.1) + 2×(-204.1) − 2×(-619.8) − 1×(-29.8) ≈ 414 ± 15 kJ/mol

K2S + 2 RbBr ⟶ 2 KBr + Rb2S
Formation energies (kJ/mol): K2S -362.88; RbBr -388.57; KBr -386.95; Rb2S -350.83.
ΔE = 2×(-386.95) + 1×(-350.83) − 1×(-362.88) − 2×(-388.57) ≈ 15 ± 15 kJ/mol

Cs2Te + MgBr2 ⟶ 2 CsBr + MgTe
Formation energies (kJ/mol): Cs2Te -355; MgBr2 -512; CsBr -400; MgTe -208.
ΔE = 2×(-400) + 1×(-208) − 1×(-355) − 1×(-512) = -141 ± 17 kJ/mol